Relaxed crystal structures (calculated, from a machine-learned potential, ±0.05 eV per atom)

Nd2Rh2Cd
Space group P4/mbm (No. 127), 10 atoms in the conventional cell
Cell: a = 7.526 Å, c = 3.831 Å
Nd ×4 at 0.6673 0.1673 0.5000
Cd ×2 at 0.0000 0.0000 0.0000
Rh ×4 at 0.1366 0.6366 0.0000
Volume 108.5 Å³ per formula unit, formation energy -3.18 eV per formula unit
Same arrangement of atoms: La2Pd2In, La2Pd2Cd, Pu2Rh2In, Dy2Au2Sn

---

CdNd2S4
Space group I-42d (No. 122), 28 atoms in the conventional cell
Cell: a = 8.319 Å, c = 8.715 Å
Nd ×8 at 0.1352 0.7500 0.6250
Cd ×4 at 0.5000 0.0000 0.7500
S ×16 at 0.4299 0.8078 0.4391
Volume 150.8 Å³ per formula unit, formation energy -13.17 eV per formula unit
Same arrangement of atoms: MgTb2S4, MgNd2Se4, CdGd2S4, MgHo2S4

---

Nd2CdSb4
Space group P-4m2 (No. 115), 7 atoms in the conventional cell
Cell: a = 4.290 Å, c = 10.670 Å
Nd ×2 at 0.0000 0.5000 0.2643
Cd ×1 at 0.0000 0.0000 0.0000
Sb ×2 at 0.0000 0.5000 0.8281
Sb ×1 at 0.0000 0.0000 0.5000
Sb ×1 at 0.5000 0.5000 0.5000
Volume 196.4 Å³ per formula unit, formation energy -6.14 eV per formula unit
Same arrangement of atoms: Sm2CdSb4